Crystal structure (computed, ±0.7 kcal/mol per atom)

### MgCo2Fe3SbP6O24
Space group R3 (No. 146), 111 atoms in the conventional cell
Cell: a = 8.596 Å, c = 20.964 Å
Mg ×3 at 0.6667 0.3333 0.7087; neighbours 6 O at 2.01–2.15 Å
Fe ×3 at 0.6667 0.3333 0.5857; neighbours 6 O at 2.08 Å, 1 Fe at 2.50 Å
Fe ×3 at 0.6667 0.3333 0.4666; neighbours 6 O at 2.04–2.15 Å, 1 Fe at 2.50 Å
Fe ×3 at 0.6667 0.3333 0.9858; neighbours 6 O at 1.91–2.07 Å
Co ×3 at 0.6667 0.3333 0.3385; neighbours 6 O at 2.12–2.22 Å
Co ×3 at 0.6667 0.3333 0.8422; neighbours 6 O at 2.15 Å
Sb ×3 at 0.6667 0.3333 0.1920; neighbours 6 O at 1.91–2.00 Å
P ×9 at 0.2968 0.2906 0.7536; neighbours 4 O at 1.50–1.57 Å
P ×9 at 0.3366 0.9715 0.9203; neighbours 4 O at 1.52–1.59 Å
O ×9 at 0.5031 0.3794 0.0322; neighbours 1 P at 1.50 Å, 1 Fe at 1.91 Å
O ×9 at 0.3036 0.4685 0.7389; neighbours 1 P at 1.53 Å, 1 Fe at 2.04 Å, 1 Co at 2.12 Å
O ×9 at 0.8471 0.5405 0.1488; neighbours 1 P at 1.57 Å, 1 Sb at 1.91 Å
O ×9 at 0.4809 0.3185 0.7705; neighbours 1 P at 1.52 Å, 1 Mg at 2.01 Å, 1 Co at 2.15 Å
O ×9 at 0.3381 0.8681 0.8616; neighbours 1 P at 1.52 Å, 2 Fe at 2.09–2.15 Å
O ×9 at 0.1617 0.9889 0.9246; neighbours 1 P at 1.59 Å, 1 Sb at 2.00 Å, 1 Co at 2.22 Å
O ×9 at 0.4939 0.1622 0.9170; neighbours 1 P at 1.52 Å, 1 Fe at 2.07 Å, 1 Co at 2.15 Å
O ×9 at 0.4763 0.1341 0.6443; neighbours 1 P at 1.52 Å, 1 Fe at 2.08 Å, 1 Mg at 2.15 Å
Volume 447.1 Å³ per formula unit, formation energy -1849 kcal/mol
Same arrangement of atoms: MgNi2Fe3SbP6O24

---

MgCoFe2Ti3P6O24
Space group R3 (No. 146), 111 atoms in the conventional cell
Cell: a = 8.612 Å, c = 21.053 Å
Mg ×3 at 0.6667 0.3333 0.0873
Ti ×3 at 0.6667 0.3333 0.6844
Ti ×3 at 0.6667 0.3333 0.4775
Ti ×3 at 0.6667 0.3333 0.9641
Fe ×3 at 0.6667 0.3333 0.3384
Fe ×3 at 0.6667 0.3333 0.8287
Co ×3 at 0.6667 0.3333 0.2061
P ×9 at 0.9961 0.6994 0.7497
P ×9 at 0.6270 0.6702 0.9164
O ×9 at 0.8556 0.5173 0.0257
O ×9 at 0.1628 0.6806 0.7441
O ×9 at 0.9901 0.8032 0.8073
O ×9 at 0.8305 0.5097 0.7524
O ×9 at 0.8773 0.3613 0.5239
O ×9 at 0.8080 0.8304 0.9340
O ×9 at 0.6458 0.5020 0.9053
O ×9 at 0.6953 0.5316 0.6408
Volume 450.7 Å³ per formula unit, formation energy -2167 kcal/mol